Crystal structures (computed, ±0.05 eV/atom)

Mg2Rh
Space group I4/mmm (No. 139), 6 atoms in the conventional cell
Cell: a = 3.164 Å, c = 10.125 Å
Mg ×4 at 0.5000 0.5000 0.1417; neighbours 4 Rh at 2.66 Å, 9 Mg at 2.87–3.16 Å
Rh ×2 at 0.5000 0.5000 0.5000; neighbours 8 Mg at 2.66 Å, 4 Rh at 3.16 Å
Volume 50.7 Å³ per formula unit, formation energy -0.379 eV/atom

Mg3PrNi8
Space group R3m (No. 160), 36 atoms in the conventional cell
Cell: a = 4.886 Å, c = 24.191 Å
Pr ×3 at 0.6667 0.3333 0.3320; neighbours 12 Ni at 2.87–2.96 Å, 4 Mg at 3.08–3.11 Å, 6 Pr at 4.89 Å
Mg ×3 at 0.3333 0.6667 0.1688; neighbours 12 Ni at 2.77–2.88 Å, 4 Mg at 2.87–2.94 Å
Mg ×3 at 0.6667 0.3333 0.2033; neighbours 12 Ni at 2.74–2.90 Å, 3 Mg at 2.94 Å, 1 Pr at 3.11 Å
Mg ×3 at 0.3333 0.6667 0.0503; neighbours 12 Ni at 2.79–3.14 Å, 1 Mg at 2.87 Å, 3 Pr at 3.08 Å
Ni ×9 at 0.6656 0.8328 0.2676; neighbours 6 Ni at 2.41–2.53 Å, 4 Mg at 2.77–3.14 Å, 2 Pr at 2.90 Å
Ni ×9 at 0.3372 0.1686 0.1059; neighbours 6 Ni at 2.41–2.48 Å, 5 Mg at 2.74–2.88 Å, 1 Pr at 2.96 Å
Ni ×3 at 0.0000 0.0000 0.1868; neighbours 6 Ni at 2.41 Å, 6 Mg at 2.85 Å
Ni ×3 at 0.6667 0.3333 0.0213; neighbours 6 Ni at 2.48–2.53 Å, 3 Pr at 2.87 Å, 3 Mg at 2.91 Å
Volume 166.7 Å³ per formula unit, formation energy -0.240 eV/atom

Sr7CaTi8O24
Space group Pm-3m (No. 221), 40 atoms in the conventional cell
Cell: a = 7.765 Å
Sr ×3 at 0.5000 0.0000 0.5000; neighbours 12 O at 2.74 Å
Sr ×3 at 0.5000 0.0000 0.0000; neighbours 12 O at 2.75–2.76 Å
Sr ×1 at 0.0000 0.0000 0.0000; neighbours 12 O at 2.75 Å
Ca ×1 at 0.5000 0.5000 0.5000; neighbours 12 O at 2.73 Å
Ti ×8 at 0.2507 0.7493 0.2507; neighbours 6 O at 1.94 Å
O ×12 at 0.5000 0.7484 0.2516; neighbours 2 Ti at 1.94 Å, 1 Ca at 2.73 Å, 3 Sr at 2.75–2.76 Å
O ×12 at 0.0000 0.7494 0.2506; neighbours 2 Ti at 1.95 Å, 4 Sr at 2.74 Å
Volume 468.2 Å³ per formula unit, formation energy -3.466 eV/atom

Rb3CO3F
Space group R-3c (No. 167), 48 atoms in the conventional cell
Cell: a = 7.758 Å, c = 16.801 Å
Rb ×18 at 0.5718 0.5718 0.7500; neighbours 2 F at 2.70 Å, 5 O at 2.90–3.14 Å
C ×6 at 0.6667 0.3333 0.5833; neighbours 3 O at 1.29 Å
O ×18 at 0.8335 0.5002 0.0833; neighbours 1 C at 1.29 Å, 5 Rb at 2.90–3.14 Å
F ×6 at 0.3333 0.6667 0.6667; neighbours 6 Rb at 2.70 Å
Volume 145.9 Å³ per formula unit, formation energy -2.195 eV/atom

CaPmPd2
Space group Fm-3m (No. 225), 16 atoms in the conventional cell
Cell: a = 7.033 Å
Ca ×4 at 0.5000 0.5000 0.5000; neighbours 8 Pd at 3.05 Å, 6 Pm at 3.52 Å
Pm ×4 at 0.0000 0.0000 0.0000; neighbours 8 Pd at 3.05 Å, 6 Ca at 3.52 Å, 12 Pm at 4.97 Å
Pd ×8 at 0.7500 0.2500 0.2500; neighbours 4 Pm at 3.05 Å, 4 Ca at 3.05 Å
Volume 87.0 Å³ per formula unit, formation energy -0.716 eV/atom

NdF3
Space group P-3c1 (No. 165), 24 atoms in the conventional cell
Cell: a = 6.977 Å, c = 7.147 Å
Nd ×6 at 0.3432 0.3432 0.7500; neighbours 11 F at 2.34–2.96 Å
F ×2 at 0.0000 0.0000 0.7500; neighbours 3 Nd at 2.39 Å
F ×4 at 0.3333 0.6667 0.8181; neighbours 3 Nd at 2.34 Å
F ×12 at 0.3105 0.9401 0.5806; neighbours 4 Nd at 2.39–2.96 Å
Volume 50.2 Å³ per formula unit, formation energy -4.403 eV/atom

* * *

Crystal structures (±5 kJ/mol per atom)

### Mg25Y4
Space group R3m (No. 160), 87 atoms in the conventional cell
Cell: a = 15.796 Å, c = 9.705 Å
Y ×3 at 0.0000 0.0000 0.9990; neighbours 13 Mg at 3.43–3.50 Å, 3 Y at 3.63 Å
Y ×9 at 0.2084 0.7916 0.7905; neighbours 15 Mg at 3.20–3.67 Å, 1 Y at 3.63 Å
Mg ×9 at 0.1297 0.8703 0.5466; neighbours 11 Mg at 2.97–3.40 Å, 1 Y at 3.20 Å
Mg ×9 at 0.8955 0.1045 0.4971; neighbours 12 Mg at 3.00–3.41 Å, 1 Y at 3.67 Å
Mg ×18 at 0.6887 0.7035 0.3117; neighbours 11 Mg at 2.94–3.37 Å, 2 Y at 3.22–3.66 Å
Mg ×9 at 0.7917 0.2083 0.3987; neighbours 8 Mg at 2.85–3.37 Å, 4 Y at 3.47–3.51 Å
Mg ×9 at 0.0638 0.9362 0.3032; neighbours 8 Mg at 2.85–3.36 Å, 3 Y at 3.43 Å
Mg ×18 at 0.5203 0.8509 0.4806; neighbours 9 Mg at 2.87–3.41 Å, 3 Y at 3.44–3.52 Å
Mg ×3 at 0.0000 0.0000 0.6384; neighbours 9 Mg at 3.17–3.39 Å, 1 Y at 3.50 Å
Volume 699.1 Å³ per formula unit, formation energy -143 kJ/mol

### LiSnP2O7
Space group Cc (No. 9), 88 atoms in the conventional cell
Cell: a = 8.296 Å, b = 11.827 Å, c = 11.741 Å, β = 93.85 °
Li ×4 at 0.4710 0.2355 0.0233; neighbours 4 O at 1.88–2.06 Å
Li ×4 at 0.5459 0.1789 0.7469; neighbours 5 O at 1.93–2.22 Å
Sn ×4 at 0.1507 0.0082 0.6410; neighbours 7 O at 2.16–2.88 Å
Sn ×4 at 0.5902 0.9198 0.8199; neighbours 6 O at 2.00–2.21 Å
P ×4 at 0.2480 0.1819 0.3582; neighbours 4 O at 1.49–1.62 Å
P ×4 at 0.7604 0.9603 0.0905; neighbours 4 O at 1.49–1.62 Å
P ×4 at 0.7783 0.8148 0.6748; neighbours 4 O at 1.47–1.61 Å
P ×4 at 0.2691 0.9419 0.3844; neighbours 4 O at 1.47–1.60 Å
O ×4 at 0.4165 0.0380 0.8093; neighbours 1 P at 1.57 Å, 2 Sn at 2.01–2.88 Å, 1 Li at 2.14 Å
O ×4 at 0.3590 0.2092 0.6444; neighbours 1 P at 1.47 Å, 1 Li at 1.93 Å
O ×4 at 0.5932 0.1740 0.1603; neighbours 1 P at 1.54 Å, 1 Li at 1.98 Å, 1 Sn at 2.18 Å
O ×4 at 0.8101 0.8512 0.8028; neighbours 1 P at 1.57 Å, 1 Sn at 2.02 Å
O ×4 at 0.2293 0.9337 0.9293; neighbours 2 P at 1.60 Å, 1 Sn at 2.70 Å
O ×4 at 0.6703 0.0494 0.7003; neighbours 1 P at 1.54 Å, 1 Li at 1.95 Å, 1 Sn at 2.21 Å
O ×4 at 0.3055 0.8689 0.4845; neighbours 1 P at 1.47 Å, 1 Li at 1.88 Å, 1 Sn at 2.84 Å
O ×4 at 0.3982 0.3804 0.0828; neighbours 1 P at 1.49 Å, 1 Li at 1.96 Å, 1 Sn at 2.53 Å
O ×4 at 0.1792 0.8408 0.7370; neighbours 1 P at 1.52 Å, 1 Li at 2.22 Å, 1 Sn at 2.28 Å
O ×4 at 0.6435 0.9643 0.9846; neighbours 1 P at 1.53 Å, 1 Sn at 2.02 Å
O ×4 at 0.1288 0.0910 0.8028; neighbours 1 P at 1.51 Å, 1 Sn at 2.16 Å
O ×4 at 0.4329 0.8016 0.8635; neighbours 1 P at 1.54 Å, 1 Sn at 2.00 Å
O ×4 at 0.6549 0.2282 0.9134; neighbours 1 P at 1.49 Å, 2 Li at 2.06–2.18 Å
O ×4 at 0.8477 0.9168 0.6011; neighbours 2 P at 1.61 Å, 1 Sn at 2.75 Å
Volume 143.7 Å³ per formula unit, formation energy -2440 kJ/mol

### Li8NiO4F2
Space group P-1 (No. 2), 15 atoms in the conventional cell
Cell: a = 5.160 Å, b = 5.258 Å, c = 5.650 Å, α = 90.08 °, β = 115.15 °, γ = 110.36 °
Li ×2 at 0.1910 0.4477 0.2961; neighbours 2 O at 1.88–1.97 Å, 2 F at 1.93–2.10 Å
Li ×2 at 0.0742 0.2017 0.6246; neighbours 1 F at 1.84 Å, 3 O at 1.85–2.00 Å
Li ×2 at 0.4248 0.8642 0.6332; neighbours 1 F at 1.90 Å, 3 O at 1.93 Å
Li ×2 at 0.5927 0.2444 0.9538; neighbours 3 O at 1.92–2.14 Å, 2 F at 2.11–2.33 Å
Ni ×1 at 0.0000 0.0000 0.0000; neighbours 4 O at 1.91–1.93 Å
O ×2 at 0.8463 0.0961 0.2292; neighbours 6 Li at 1.86–2.14 Å, 1 Ni at 1.93 Å
O ×2 at 0.2054 0.8057 0.2500; neighbours 5 Li at 1.85–1.93 Å, 1 Ni at 1.91 Å
F ×2 at 0.4263 0.5140 0.7117; neighbours 6 Li at 1.84–2.33 Å
Volume 128.1 Å³ per formula unit, formation energy -3188 kJ/mol

### CaBi2O4
Space group Ima2 (No. 46), 28 atoms in the conventional cell
Cell: a = 6.698 Å, b = 10.077 Å, c = 7.237 Å
Ca ×4 at 0.0000 0.5000 0.5169; neighbours 6 O at 2.31–2.47 Å
Bi ×4 at 0.7500 0.8731 0.4945; neighbours 4 O at 2.05–2.84 Å
Bi ×4 at 0.7500 0.2556 0.2679; neighbours 5 O at 2.03–2.76 Å
O ×4 at 0.7500 0.4556 0.3059; neighbours 2 Bi at 2.03–2.84 Å, 2 Ca at 2.31 Å
O ×8 at 0.9990 0.2576 0.4643; neighbours 3 Bi at 2.15–2.76 Å, 1 Ca at 2.47 Å
O ×4 at 0.7500 0.5435 0.7362; neighbours 1 Bi at 2.05 Å, 2 Ca at 2.35 Å
Volume 122.1 Å³ per formula unit, formation energy -1171 kJ/mol

### ErMnNi4
Space group F-43m (No. 216), 24 atoms in the conventional cell
Cell: a = 6.891 Å
Er ×4 at 0.7500 0.2500 0.2500; neighbours 12 Ni at 2.86 Å, 4 Mn at 2.98 Å
Mn ×4 at 0.0000 0.0000 0.0000; neighbours 12 Ni at 2.85 Å, 4 Er at 2.98 Å
Ni ×16 at 0.1260 0.1260 0.3740; neighbours 6 Ni at 2.42–2.46 Å, 3 Mn at 2.85 Å, 3 Er at 2.86 Å
Volume 81.8 Å³ per formula unit, formation energy -206 kJ/mol

### MgMn6O7F5
Space group P1 (No. 1), 19 atoms in the conventional cell
Cell: a = 4.841 Å, b = 5.529 Å, c = 7.704 Å, α = 92.53 °, β = 92.67 °, γ = 92.02 °
Mg ×1 at 0.9861 0.0075 0.4922; neighbours 3 O at 1.91–2.06 Å, 3 F at 1.92–2.05 Å
Mn ×1 at 0.5464 0.4686 0.0016; neighbours 4 O at 1.82–2.08 Å, 2 F at 1.97–2.33 Å
Mn ×1 at 0.4768 0.1450 0.6729; neighbours 3 O at 1.89–1.96 Å, 3 F at 2.03–2.12 Å
Mn ×1 at 0.4656 0.8381 0.3155; neighbours 3 F at 2.01–2.11 Å, 3 O at 2.19–2.25 Å
Mn ×1 at 0.0040 0.6326 0.6859; neighbours 3 O at 1.88–1.94 Å, 3 F at 2.01–2.22 Å
Mn ×1 at 0.0670 0.4055 0.2859; neighbours 4 O at 1.87–2.12 Å, 1 F at 2.30 Å
Mn ×1 at 0.9850 0.9945 0.9736; neighbours 4 O at 1.87–2.09 Å, 2 F at 1.98–2.39 Å
O ×1 at 0.1314 0.6644 0.4526; neighbours 3 Mn at 1.89–2.19 Å, 1 Mg at 2.06 Å
O ×1 at 0.1592 0.9565 0.7308; neighbours 3 Mn at 1.91–2.09 Å, 1 Mg at 2.02 Å
O ×1 at 0.1921 0.2833 0.0746; neighbours 3 Mn at 1.87–2.08 Å
O ×1 at 0.3173 0.1783 0.4368; neighbours 1 Mg at 1.91 Å, 3 Mn at 1.96–2.22 Å
O ×1 at 0.7118 0.5283 0.2170; neighbours 3 Mn at 1.82–2.25 Å
O ×1 at 0.6734 0.1530 0.8909; neighbours 3 Mn at 1.87–2.04 Å
O ×1 at 0.8225 0.6798 0.8948; neighbours 3 Mn at 1.88–1.98 Å
F ×1 at 0.2784 0.7966 0.0769; neighbours 3 Mn at 1.98–2.33 Å
F ×1 at 0.3454 0.4692 0.7728; neighbours 3 Mn at 1.97–2.05 Å
F ×1 at 0.6639 0.8359 0.5649; neighbours 1 Mg at 1.92 Å, 3 Mn at 2.11–2.22 Å
F ×1 at 0.8192 0.3177 0.5900; neighbours 2 Mn at 2.02 Å, 1 Mg at 2.05 Å
F ×1 at 0.8268 0.0380 0.2617; neighbours 1 Mg at 1.92 Å, 3 Mn at 2.10–2.39 Å
Volume 205.6 Å³ per formula unit, formation energy -4250 kJ/mol

### TaNi2Ga
Space group Fm-3m (No. 225), 16 atoms in the conventional cell
Cell: a = 5.931 Å
Ta ×4 at 0.0000 0.5000 0.0000; neighbours 8 Ni at 2.57 Å, 6 Ga at 2.97 Å, 12 Ta at 4.19 Å
Ga ×4 at 0.5000 0.0000 0.5000; neighbours 8 Ni at 2.57 Å, 6 Ta at 2.97 Å
Ni ×8 at 0.7500 0.7500 0.2500; neighbours 4 Ta at 2.57 Å, 4 Ga at 2.57 Å, 6 Ni at 2.97 Å
Volume 52.2 Å³ per formula unit, formation energy -163 kJ/mol

### MgZn2Mn4O8
Space group P1 (No. 1), 15 atoms in the conventional cell
Cell: a = 6.088 Å, b = 6.116 Å, c = 6.164 Å, α = 116.75 °, β = 119.47 °, γ = 91.35 °
Mg ×1 at 0.2254 0.9304 0.3734; neighbours 4 O at 1.88–2.09 Å
Mn ×1 at 0.9110 0.9438 0.8637; neighbours 5 O at 2.07–2.34 Å
Mn ×1 at 0.9726 0.4568 0.9568; neighbours 6 O at 1.89–2.45 Å
Mn ×1 at 0.0038 0.4819 0.4927; neighbours 6 O at 2.08–2.30 Å
Mn ×1 at 0.4742 0.4632 0.4629; neighbours 6 O at 1.86–2.66 Å
Zn ×1 at 0.6110 0.8846 0.2091; neighbours 4 O at 1.96–2.14 Å
Zn ×1 at 0.4748 0.3654 0.9591; neighbours 4 O at 1.92–2.16 Å
O ×1 at 0.2130 0.7241 0.9945; neighbours 3 Mn at 2.02–2.34 Å, 1 Zn at 2.04 Å, 1 Mg at 2.05 Å
O ×1 at 0.8200 0.7498 0.0442; neighbours 1 Zn at 1.97 Å, 3 Mn at 2.02–2.66 Å, 1 Mg at 2.09 Å
O ×1 at 0.6887 0.6687 0.4183; neighbours 3 Mn at 1.99–2.21 Å, 2 Zn at 2.14–2.16 Å
O ×1 at 0.7809 0.2567 0.0060; neighbours 3 Mn at 1.89–2.22 Å, 1 Zn at 1.92 Å
O ×1 at 0.2789 0.6919 0.4940; neighbours 3 Mn at 1.86–2.45 Å, 1 Mg at 1.88 Å
O ×1 at 0.1963 0.2434 0.9818; neighbours 3 Mn at 1.91–2.20 Å, 1 Zn at 1.93 Å
O ×1 at 0.7119 0.2550 0.4823; neighbours 3 Mn at 1.95–2.19 Å, 1 Zn at 1.96 Å
O ×1 at 0.2936 0.2906 0.5530; neighbours 1 Mg at 1.89 Å, 2 Mn at 1.93–2.11 Å, 1 Zn at 1.98 Å
Volume 169.3 Å³ per formula unit, formation energy -2854 kJ/mol